## Crystal structures (calculated, ±0.03 eV per atom)

MgV4O6F6
Space group P1 (No. 1), 17 atoms in the conventional cell
Cell: a = 5.055 Å, b = 5.055 Å, c = 9.206 Å, α = 76.55 °, β = 75.23 °, γ = 60.34 °
Mg ×1 at 0.3907 0.4109 0.8074; neighbours 3 O at 1.97–2.14 Å, 3 F at 1.99–2.10 Å
V ×1 at 0.9822 0.9955 0.0090; neighbours 3 O at 1.69–1.99 Å, 3 F at 1.95–2.04 Å
V ×1 at 0.7165 0.7565 0.7623; neighbours 3 O at 1.77–1.89 Å, 3 F at 1.99–2.05 Å
V ×1 at 0.5521 0.4848 0.4837; neighbours 3 O at 1.62–1.98 Å, 3 F at 1.90–2.13 Å
V ×1 at 0.2684 0.2669 0.2570; neighbours 3 O at 1.64–2.02 Å, 3 F at 1.93–1.99 Å
O ×1 at 0.3533 0.7607 0.8860; neighbours 2 V at 1.88 Å, 1 Mg at 1.97 Å
O ×1 at 0.7435 0.9961 0.8671; neighbours 2 V at 1.79–1.99 Å, 1 Mg at 2.03 Å
O ×1 at 0.2804 0.4730 0.3663; neighbours 2 V at 1.64–1.98 Å
O ×1 at 0.6994 0.5433 0.6398; neighbours 2 V at 1.77–1.91 Å, 1 Mg at 2.14 Å
O ×1 at 0.6486 0.1965 0.1220; neighbours 2 V at 1.69–1.92 Å
O ×1 at 0.8720 0.2758 0.3808; neighbours 2 V at 1.62–2.02 Å
F ×1 at 0.1370 0.6973 0.6391; neighbours 2 V at 2.05–2.13 Å, 1 Mg at 2.07 Å
F ×1 at 0.0217 0.6014 0.1205; neighbours 2 V at 1.93–1.95 Å
F ×1 at 0.4877 0.8785 0.3796; neighbours 2 V at 1.90–1.95 Å
F ×1 at 0.2347 0.0104 0.1345; neighbours 2 V at 1.96–1.99 Å
F ×1 at 0.4966 0.1507 0.6343; neighbours 2 V at 1.99 Å, 1 Mg at 2.10 Å
F ×1 at 0.0028 0.3767 0.8822; neighbours 1 Mg at 1.99 Å, 2 V at 2.02–2.04 Å
Volume 196.0 Å³ per formula unit, formation energy -47.24 eV per formula unit

Li7La3Sn2O12
Space group I4_1/acd (No. 142), 192 atoms in the conventional cell, origin choice 2
Cell: a = 13.071 Å, c = 12.422 Å
Li ×8 at 0.0000 0.7500 0.1250; neighbours 4 O at 1.89 Å
Li ×32 at 0.1638 0.3323 0.4420; neighbours 4 O at 1.85–2.12 Å
Li ×16 at 0.6765 0.4265 0.8750; neighbours 4 O at 1.91–2.28 Å
La ×16 at 0.1270 0.5000 0.2500; neighbours 8 O at 2.45–2.64 Å
La ×8 at 0.0000 0.7500 0.3750; neighbours 8 O at 2.52–2.61 Å
Sn ×16 at 0.0000 0.5000 0.5000; neighbours 6 O at 2.06–2.08 Å
O ×32 at 0.7774 0.1012 0.7999; neighbours 2 Li at 1.85–2.28 Å, 1 Sn at 2.07 Å, 2 La at 2.45–2.53 Å
O ×32 at 0.6949 0.2839 0.9033; neighbours 3 Li at 1.91–2.06 Å, 1 Sn at 2.08 Å, 2 La at 2.53–2.61 Å
O ×32 at 0.6052 0.1976 0.7137; neighbours 2 Li at 1.89–2.12 Å, 1 Sn at 2.06 Å, 2 La at 2.52–2.64 Å
Volume 265.3 Å³ per formula unit, formation energy -63.75 eV per formula unit

MgNCl3O6
Space group P1 (No. 1), 22 atoms in the conventional cell
Cell: a = 5.556 Å, b = 7.126 Å, c = 10.977 Å, α = 73.54 °, β = 79.00 °, γ = 67.82 °
Mg ×1 at 0.7166 0.9023 0.1585; neighbours 5 O at 1.96–2.20 Å
Mg ×1 at 0.4399 0.9204 0.6329; neighbours 4 O at 1.95–1.96 Å
N ×1 at 0.3373 0.5205 0.9900; neighbours 2 Cl at 1.65–1.70 Å
N ×1 at 0.3408 0.4586 0.3589; neighbours 1 Cl at 1.43 Å
Cl ×1 at 0.0197 0.6194 0.9585; neighbours 1 O at 1.57 Å, 1 N at 1.70 Å
Cl ×1 at 0.7577 0.6399 0.4453; neighbours 2 O at 1.56 Å
Cl ×1 at 0.1670 0.0870 0.0534; neighbours 2 O at 1.56 Å
Cl ×1 at 0.9365 0.0327 0.5143; neighbours 3 O at 1.44–1.52 Å
Cl ×1 at 0.5205 0.4492 0.2463; neighbours 1 N at 1.43 Å, 1 O at 1.49 Å
Cl ×1 at 0.5256 0.5398 0.8547; neighbours 1 O at 1.60 Å, 1 N at 1.65 Å
O ×1 at 0.3464 0.0750 0.1515; neighbours 1 Cl at 1.57 Å, 1 Mg at 1.96 Å
O ×1 at 0.8821 0.1251 0.1184; neighbours 1 Cl at 1.56 Å, 1 Mg at 2.03 Å
O ×1 at 0.6533 0.6048 0.1884; neighbours 1 Cl at 1.49 Å, 1 Mg at 2.20 Å
O ×1 at 0.8128 0.8196 0.3367; neighbours 1 Cl at 1.56 Å, 1 Mg at 1.99 Å
O ×1 at 0.9680 0.1896 0.4032; neighbours 1 Cl at 1.44 Å
O ×1 at 0.4921 0.7317 0.5246; neighbours 1 Cl at 1.57 Å, 1 Mg at 1.95 Å
O ×1 at 0.0616 0.0487 0.6204; neighbours 1 Cl at 1.52 Å, 1 Mg at 1.96 Å
O ×1 at 0.1349 0.4538 0.6754; neighbours 1 O at 1.21 Å
O ×1 at 0.6514 0.0996 0.5631; neighbours 1 Cl at 1.51 Å, 1 Mg at 1.96 Å
O ×1 at 0.5612 0.7618 0.7993; neighbours 1 Cl at 1.60 Å, 1 Mg at 1.95 Å
O ×1 at 0.2285 0.2904 0.7496; neighbours 1 O at 1.21 Å
O ×1 at 0.8906 0.8400 0.9889; neighbours 1 Cl at 1.57 Å, 1 Mg at 2.01 Å
Volume 192.1 Å³ per formula unit, formation energy -1.34 eV per formula unit

CuTl2Te2
Space group Cm (No. 8), 10 atoms in the conventional cell
Cell: a = 12.809 Å, b = 3.925 Å, c = 5.677 Å, β = 95.67 °
Tl ×2 at 0.4486 0.0000 0.7477; neighbours 2 Cu at 3.15 Å, 5 Te at 3.39–3.51 Å
Tl ×2 at 0.6487 0.0000 0.2928; neighbours 1 Cu at 2.76 Å, 4 Te at 3.28–3.35 Å
Cu ×2 at 0.7857 0.0000 0.9465; neighbours 3 Te at 2.47–2.53 Å, 3 Tl at 2.76–3.15 Å
Te ×2 at 0.6844 0.5000 0.7574; neighbours 2 Cu at 2.53 Å, 3 Tl at 3.28–3.39 Å
Te ×2 at 0.4359 0.5000 0.2556; neighbours 1 Cu at 2.47 Å, 6 Tl at 3.35–3.51 Å
Volume 142.0 Å³ per formula unit, formation energy -0.69 eV per formula unit